# Crystal structure (computed, ±0.05 eV/atom)

### TbPdIn
Space group P-62m (No. 189), 9 atoms in the conventional cell
Cell: a = 7.609 Å, c = 3.810 Å
Tb ×3 at 0.0000 0.5915 0.0000
In ×3 at 0.2581 0.0000 0.5000
Pd ×2 at 0.6667 0.3333 0.5000
Pd ×1 at 0.0000 0.0000 0.0000
Volume 63.7 Å³ per formula unit, formation energy −0.934 eV/atom